# Crystal structures (calculated, machine-learned potential, ±5 kJ/mol per atom)

Sr4TiAs4
Space group P-43n (No. 218), 72 atoms in the conventional cell
Cell: a = 12.839 Å
Sr ×8 at 0.6472 0.6472 0.6472
Sr ×24 at 0.4045 0.3627 0.1470
Ti ×2 at 0.5000 0.5000 0.5000
Ti ×6 at 0.2500 0.5000 0.0000
As ×24 at 0.1091 0.3560 0.6161
As ×8 at 0.8897 0.8897 0.8897
Volume 264.5 Å³ per formula unit, formation energy -1108 kJ/mol
Same arrangement of atoms: Sr4GeAs4, Ba4TiAs4, Ca4SiP4, Sr4GeP4

Sr2ZnAs2
Space group P-6m2 (No. 187), 5 atoms in the conventional cell
Cell: a = 4.331 Å, c = 8.347 Å
Sr ×2 at 0.0000 0.0000 0.2062
Zn ×1 at 0.6667 0.3333 0.5000
As ×1 at 0.6667 0.3333 0.0000
As ×1 at 0.3333 0.6667 0.5000
Volume 135.6 Å³ per formula unit, formation energy -460 kJ/mol
Same arrangement of atoms: Sr2ZnP2

* * *

# Crystal structures (±0.05 eV per atom)

TaAs3
Space group P1 (No. 1), 4 atoms in the conventional cell
Cell: a = 3.886 Å, b = 4.369 Å, c = 4.984 Å, α = 89.56 °, β = 68.90 °, γ = 77.38 °
Ta ×1 at 0.0729 0.1475 0.8840; neighbours 8 As at 2.60–2.84 Å, 2 Ta at 3.89 Å
As ×1 at 0.2464 0.6189 0.5769; neighbours 4 As at 2.43–2.82 Å, 2 Ta at 2.60–2.62 Å
As ×1 at 0.7697 0.1579 0.4804; neighbours 2 As at 2.44–2.82 Å, 3 Ta at 2.67–2.77 Å
As ×1 at 0.4110 0.5758 0.0586; neighbours 2 As at 2.43–2.69 Å, 3 Ta at 2.68–2.84 Å
Volume 76.8 Å³ per formula unit, formation energy −0.30 eV per formula unit

TaAs2
Space group C2/m (No. 12), 12 atoms in the conventional cell
Cell: a = 9.335 Å, b = 3.375 Å, c = 7.763 Å, β = 119.67 °
Ta ×4 at 0.1575 0.0000 0.6960; neighbours 8 As at 2.65–2.72 Å, 3 Ta at 3.01–3.38 Å
As ×4 at 0.3613 0.5000 0.9731; neighbours 1 As at 2.41 Å, 3 Ta at 2.65 Å
As ×4 at 0.4058 0.0000 0.6085; neighbours 5 Ta at 2.69–2.72 Å
Volume 53.1 Å³ per formula unit, formation energy −1.81 eV per formula unit

Ta3As
Space group P4_2/n (No. 86), 32 atoms in the conventional cell, origin choice 2
Cell: a = 10.283 Å, c = 5.130 Å
Ta ×8 at 0.3445 0.6617 0.7354; neighbours 2 As at 2.61–2.63 Å, 12 Ta at 2.66–3.23 Å
Ta ×8 at 0.3985 0.2429 0.0116; neighbours 4 As at 2.60–2.65 Å, 11 Ta at 2.87–3.47 Å
Ta ×8 at 0.9586 0.0544 0.7559; neighbours 4 As at 2.60–3.55 Å, 11 Ta at 2.87–3.47 Å
As ×8 at 0.4566 0.2360 0.5130; neighbours 10 Ta at 2.60–3.55 Å
Volume 67.8 Å³ per formula unit, formation energy −1.89 eV per formula unit

Ta2As
Space group Pnnm (No. 58), 36 atoms in the conventional cell
Cell: a = 11.830 Å, b = 14.778 Å, c = 3.459 Å
Ta ×4 at 0.1937 0.2967 0.5000; neighbours 5 As at 2.57–2.60 Å, 10 Ta at 2.96–3.46 Å
Ta ×4 at 0.5283 0.1096 0.5000; neighbours 3 As at 2.63–2.82 Å, 11 Ta at 2.94–3.46 Å
Ta ×4 at 0.9137 0.0791 0.0000; neighbours 3 As at 2.57–2.68 Å, 11 Ta at 2.86–3.54 Å
Ta ×4 at 0.8830 0.9273 0.5000; neighbours 4 As at 2.59–2.75 Å, 11 Ta at 2.86–3.51 Å
Ta ×4 at 0.8573 0.4778 0.5000; neighbours 4 As at 2.63–2.66 Å, 12 Ta at 2.94–3.55 Å
Ta ×4 at 0.0816 0.7575 0.5000; neighbours 5 As at 2.63–3.08 Å, 11 Ta at 2.97–3.55 Å
As ×4 at 0.4216 0.7037 0.5000; neighbours 8 Ta at 2.60–2.82 Å
As ×4 at 0.2467 0.9185 0.5000; neighbours 9 Ta at 2.57–3.08 Å
As ×4 at 0.3126 0.1513 0.5000; neighbours 7 Ta at 2.57–2.65 Å
Volume 50.4 Å³ per formula unit, formation energy −1.64 eV per formula unit

TbAs3
Space group Pm-3m (No. 221), 4 atoms in the conventional cell
Cell: a = 4.311 Å
Tb ×1 at 0.5000 0.5000 0.5000; neighbours 12 As at 3.05 Å, 6 Tb at 4.31 Å
As ×3 at 0.5000 0.0000 0.0000; neighbours 4 Tb at 3.05 Å
Volume 80.1 Å³ per formula unit, formation energy −2.30 eV per formula unit

TbAs
Space group Fm-3m (No. 225), 8 atoms in the conventional cell
Cell: a = 5.798 Å
Tb ×4 at 0.0000 0.5000 0.0000; neighbours 6 As at 2.90 Å, 12 Tb at 4.10 Å
As ×4 at 0.0000 0.0000 0.0000; neighbours 6 Tb at 2.90 Å
Volume 48.7 Å³ per formula unit, formation energy −3.49 eV per formula unit